Lowest-energy products of mixtures of solids, 0 K (computed)

ThF4 + Ti: no products of lower energy found
2 Np2Se5 + 5 Th ⟶ 4 NpSe + Th2Se3 + 3 ThSe   -13.68 ± 0.7 eV

---

3 ThF4 + 4 Rb → Th + 2 Rb2ThF6   -355 ± 40 kJ/mol
PbSe2 + 2 Cu → Cu2Se + PbSe   -66 ± 18 kJ/mol
AlI3 + Bi: no products of lower energy found
SiCl4 + ThCl4: no products of lower energy found

---

ThF4 + 2 Eu ⟶ Th + 2 EuF2   -71 ± 3 kcal/mol
3 Ag2Se + 2 Er ⟶ 6 Ag + Er2Se3   -219 ± 10 kcal/mol
TlCl3 + 3 Li ⟶ Tl + 3 LiCl   -219 ± 3 kcal/mol
Al2S3 + 3 Ba ⟶ 2 Al + 3 BaS   -187 ± 6 kcal/mol
PtI4 + GaI3: no products of lower energy found
2 GdBr3 + 3 Ba ⟶ 2 Gd + 3 BaBr2   -148 ± 5 kcal/mol
USe3 + 6 Rb ⟶ U + 3 Rb2Se   -144 ± 9 kcal/mol
La2S3 + Sc2S3 ⟶ 2 LaScS3   -9 ± 5 kcal/mol
LiBr + K ⟶ Li + KBr   -10 ± 1.4 kcal/mol
La2O3 + Rh2O3 ⟶ 2 LaRhO3   -24 ± 4 kcal/mol

---

ThF4 + CF4: no products of lower energy found
AsCl5 + YCl3: no products of lower energy found
SrBr2 + Li: no products of lower energy found
Bi2Se3 + 3 Pb -> 2 Bi + 3 PbSe   -35 ± 7 kcal/mol
4 BaF2 + 3 NdF3 -> Ba4Nd3F17   -16 ± 4 kcal/mol
2 PbS + Th -> 2 Pb + ThS2   -114 ± 10 kcal/mol
PbSe + PuSe2: no products of lower energy found
PdF4 + EuF3: no products of lower energy found
Pr2Se3 + Ce2Se3: no products of lower energy found
NdBr3 + HoBr3: no products of lower energy found

---

ThF4 + TiF4: no products of lower energy found
SiBr4 + RbBr: no products of lower energy found
BBr3 + Ac ⟶ B + AcBr3   -7.12 ± 0.1 eV
DyCl3 + SrCl2: no products of lower energy found

---

3 ThF4 + 4 Tb = 3 Th + 4 TbF3
Formation energies (kJ/mol): ThF4 -2114.5; Tb 0.0; Th 0.0; TbF3 -1698.3.
ΔE = 3×(0.0) + 4×(-1698.3) − 3×(-2114.5) − 4×(0.0) ≈ -450 ± 40 kJ/mol

HoCl3 + EuCl2: no products of lower energy found

3 WBr4 + 4 Bi = 3 W + 4 BiBr3
Formation energies (kJ/mol): WBr4 -250; Bi 0; W 0; BiBr3 -261.
ΔE = 3×(0) + 4×(-261) − 3×(-250) − 4×(0) = -294 ± 40 kJ/mol

3 HgS + 2 In = 3 Hg + In2S3
Formation energies (kJ/mol): HgS -48.6; In 0.0; Hg 0.0; In2S3 -357.7.
ΔE = 3×(0.0) + 1×(-357.7) − 3×(-48.6) − 2×(0.0) ≈ -212 ± 30 kJ/mol

GdCl3 + CCl3: no products of lower energy found

BiF3 + WF6: no products of lower energy found

YbF3 + PF5: no products of lower energy found

LiF + Fe: no products of lower energy found

AgF + Au: no products of lower energy found

3 MnTe + 2 Lu = 3 Mn + Lu2Te3
Formation energies (kJ/mol): MnTe -114; Lu 0; Mn 0; Lu2Te3 -761.
ΔE = 3×(0) + 1×(-761) − 3×(-114) − 2×(0) = -419 ± 30 kJ/mol

---

ThZ2Ge2 (I4/mmm), Z = Ni, Pd and Pt (±0.07 eV per atom)

| compound | a (Å) | c (Å) | volume per formula unit (Å³) | formation energy from the elements (eV per formula unit) |
| --- | --- | --- | --- | --- |
| ThNi2Ge2 | 4.131 | 9.719 | 82.9 | -4.04 |
| ThPd2Ge2 | 4.265 | 10.111 | 92.0 | -4.59 |
| ThPt2Ge2 | 4.324 | 9.960 | 93.1 | -4.39 |

---

ThSiGe polymorphs (±7 meV/atom)

A) I4_1md, 63.6 Å³ per formula unit, relative energy 27 meV/atom; a = 4.076 Å, c = 15.301 Å
   Th (0.500, 0.500, 0.831): 6 Si at 3.13–3.30 Å, 6 Ge at 3.15–3.26 Å, 8 Th at 4.08–4.33 Å
   Si (0.000, 0.000, 0.751): 3 Ge at 2.43–2.51 Å, 6 Th at 3.13–3.30 Å
   Ge (0.000, 0.000, 0.915): 3 Si at 2.43–2.51 Å, 6 Th at 3.15–3.26 Å
B) Imma, 63.9 Å³ per formula unit, relative energy 0 meV/atom; a = 4.046 Å, b = 4.101 Å, c = 15.407 Å
   Th (0.000, 0.750, 0.881): 6 Ge at 3.13–3.47 Å, 6 Si at 3.14 Å, 8 Th at 4.05–4.50 Å
   Si (0.500, 0.250, 0.964): 2 Si at 2.34 Å, 1 Ge at 2.50 Å, 6 Th at 3.14 Å
   Ge (0.500, 0.250, 0.801): 1 Si at 2.50 Å, 2 Ge at 2.57 Å, 6 Th at 3.13–3.47 Å